Polymorphs of Li2VOF3 (calculated, ±7 meV/atom)

a) C2, 69.3 Å³ per formula unit, relative energy 33 meV/atom
   Li: 3 to 5 F at 1.87–2.27 Å, 1 to 2 O at 1.95–2.48 Å
   V: 2 O at 1.88–1.92 Å, 4 F at 1.94–2.08 Å
   O: 2 V at 1.88–1.92 Å, 3 Li at 1.95–2.48 Å
   F: 2 to 3 Li at 1.87–2.27 Å, 1 to 2 V at 1.94–2.08 Å
b) C2/m, 70.9 Å³ per formula unit, relative energy 21 meV/atom
   Li: 0 to 2 O at 1.89–2.03 Å, 3 to 6 F at 1.93–2.04 Å
   V: 2 O at 1.91 Å, 4 F at 1.97–2.05 Å
   O: 2 Li at 1.89–2.03 Å, 2 V at 1.91 Å
   F: 2 to 3 Li at 1.93–2.04 Å, 1 to 2 V at 1.97–2.05 Å
c) P1, 69.6 Å³ per formula unit, relative energy 44 meV/atom
   Li: 2 to 6 F at 1.84–2.33 Å, 0 to 2 O at 1.91–2.18 Å
   V: 2 O at 1.86–1.93 Å, 4 F at 1.95–2.05 Å
   O: 2 V at 1.86–1.93 Å, 2 Li at 1.91–2.18 Å
   F: 2 to 4 Li at 1.84–2.33 Å, 1 to 2 V at 1.95–2.05 Å
d) Pc, 68.5 Å³ per formula unit, relative energy 15 meV/atom
   Li: 3 to 4 F at 1.86–2.16 Å, 0 to 2 O at 2.01–2.05 Å
   V: 2 O at 1.85–1.90 Å, 4 F at 2.01–2.07 Å
   O: 2 V at 1.85–1.90 Å, 2 Li at 2.01–2.05 Å
   F: 1 to 3 Li at 1.86–2.16 Å, 1 to 2 V at 2.01–2.07 Å
e) P4_1, 71.4 Å³ per formula unit, relative energy 0 meV/atom
   Li: 3 to 5 F at 1.88–2.15 Å, 1 O at 1.93–2.05 Å
   V: 2 O at 1.84–1.91 Å, 4 F at 1.99–2.08 Å
   O: 2 V at 1.84–1.91 Å, 2 Li at 1.93–2.05 Å
   F: 2 to 3 Li at 1.88–2.15 Å, 1 to 2 V at 1.99–2.08 Å

Lowest-energy products of mixtures of solids, 0 K

VF5 + TbF3: no products of lower energy found
NaF + YbF3 → NaYbF4   -0.15 ± 0.04 eV
EuO + Ac2O3: no products of lower energy found
BeSe + Cr: no products of lower energy found
WTe2 + 2 Hg → W + 2 HgTe   -0.35 ± 0.19 eV
NaCl + RuCl3: no products of lower energy found